## Crystal structures (computed, ±0.03 eV/atom)

Fe7O3F13
Space group P1 (No. 1), 23 atoms in the conventional cell
Cell: a = 5.812 Å, b = 6.064 Å, c = 10.219 Å, α = 74.84 °, β = 75.39 °, γ = 61.68 °
Fe ×1 at 0.2394 0.2231 0.2669; neighbours 1 O at 1.86 Å, 5 F at 1.93–2.13 Å
Fe ×1 at 0.9820 0.4839 0.9936; neighbours 2 O at 1.86–1.98 Å, 4 F at 1.95–2.14 Å
Fe ×1 at 0.2211 0.2750 0.7478; neighbours 4 F at 1.92–2.02 Å, 2 O at 1.93–2.00 Å
Fe ×1 at 0.2702 0.7440 0.7471; neighbours 5 F at 1.96–2.19 Å, 1 O at 2.09 Å
Fe ×1 at 0.7305 0.7328 0.2629; neighbours 1 O at 1.85 Å, 5 F at 1.93–2.11 Å
Fe ×1 at 0.5496 0.9995 0.4961; neighbours 5 F at 1.88–2.11 Å, 1 O at 2.03 Å
Fe ×1 at 0.6711 0.1967 0.9282; neighbours 2 O at 1.88–1.90 Å, 2 F at 2.00–2.02 Å
O ×1 at 0.3298 0.3966 0.8755; neighbours 4 Fe at 1.90–2.09 Å
O ×1 at 0.4094 0.9033 0.3678; neighbours 3 Fe at 1.85–2.03 Å
O ×1 at 0.8946 0.3595 0.8744; neighbours 3 Fe at 1.86–1.93 Å
F ×1 at 0.1117 0.1703 0.1263; neighbours 2 Fe at 1.93–1.96 Å
F ×1 at 0.1013 0.5802 0.1446; neighbours 3 Fe at 2.08–2.14 Å
F ×1 at 0.1738 0.1103 0.6176; neighbours 3 Fe at 2.00–2.16 Å
F ×1 at 0.1294 0.6125 0.6462; neighbours 2 Fe at 1.92–1.96 Å
F ×1 at 0.3969 0.3247 0.3718; neighbours 2 Fe at 1.94–1.97 Å
F ×1 at 0.6061 0.0888 0.1336; neighbours 3 Fe at 2.02–2.13 Å
F ×1 at 0.5756 0.1597 0.6265; neighbours 2 Fe at 1.91–2.02 Å
F ×1 at 0.6569 0.6288 0.1204; neighbours 2 Fe at 1.94 Å
F ×1 at 0.3540 0.9250 0.8474; neighbours 2 Fe at 1.96 Å
F ×1 at 0.8862 0.3903 0.3611; neighbours 2 Fe at 1.93 Å
F ×1 at 0.6079 0.6892 0.6158; neighbours 2 Fe at 1.88–2.01 Å
F ×1 at 0.8678 0.8628 0.3683; neighbours 2 Fe at 1.93–1.97 Å
F ×1 at 0.9042 0.8402 0.8943; neighbours 3 Fe at 2.00–2.19 Å
Volume 302.5 Å³ per formula unit, formation energy -2.232 eV/atom

---

MgMnSbO4
Space group Imm2 (No. 44), 14 atoms in the conventional cell
Cell: a = 4.109 Å, b = 4.295 Å, c = 9.583 Å
Mg ×2 at 0.5000 0.0000 0.0131; neighbours 6 O at 2.07–2.22 Å
Mn ×2 at 0.5000 0.0000 0.4757; neighbours 5 O at 2.13–2.22 Å
Sb ×2 at 0.5000 0.5000 0.2528; neighbours 6 O at 2.07–2.20 Å
O ×2 at 0.5000 0.5000 0.0341; neighbours 1 Sb at 2.10 Å, 2 Mn at 2.13 Å, 2 Mg at 2.16 Å
O ×2 at 0.0000 0.5000 0.2826; neighbours 2 Sb at 2.07 Å, 1 Mg at 2.21 Å
O ×2 at 0.5000 0.5000 0.4828; neighbours 2 Mg at 2.07 Å, 2 Mn at 2.15 Å, 1 Sb at 2.20 Å
O ×2 at 0.5000 0.0000 0.2443; neighbours 2 Sb at 2.15 Å, 1 Mg at 2.22 Å, 1 Mn at 2.22 Å
Volume 84.6 Å³ per formula unit, formation energy -1.929 eV/atom

---

P4S5
Space group P2_1 (No. 4), 18 atoms in the conventional cell
Cell: a = 6.313 Å, b = 10.799 Å, c = 6.613 Å, β = 111.10 °
P ×2 at 0.3162 0.0012 0.0968; neighbours 2 S at 2.12–2.17 Å, 1 P at 2.26 Å
P ×2 at 0.5401 0.1330 0.9990; neighbours 1 S at 2.07 Å, 2 P at 2.23–2.26 Å
P ×2 at 0.2432 0.2594 0.9243; neighbours 3 S at 1.94–2.09 Å, 1 P at 2.23 Å
P ×2 at 0.5239 0.2390 0.4512; neighbours 3 S at 2.11–2.13 Å
S ×2 at 0.3666 0.0634 0.4155; neighbours 2 P at 2.11 Å
S ×2 at 0.7557 0.2085 0.2879; neighbours 2 P at 2.07–2.13 Å
S ×2 at 0.2770 0.3484 0.2148; neighbours 2 P at 2.09–2.12 Å
S ×2 at 0.0322 0.1047 0.8765; neighbours 2 P at 2.09–2.17 Å
S ×2 at 0.1480 0.3814 0.6931; neighbours 1 P at 1.94 Å
Volume 210.3 Å³ per formula unit, formation energy -0.199 eV/atom